Crystal structures (calculated, machine-learned potential, ±3 kJ/mol per atom)

BaZnDy2O5
Space group Pnma (No. 62), 36 atoms in the conventional cell
Cell: a = 12.317 Å, b = 5.699 Å, c = 7.050 Å
Ba ×4 at 0.1002 0.7500 0.5783
Dy ×4 at 0.0743 0.2500 0.8992
Dy ×4 at 0.2077 0.7500 0.1211
Zn ×4 at 0.1504 0.2500 0.3096
O ×4 at 0.6006 0.2500 0.9250
O ×8 at 0.2753 0.0014 0.3586
O ×8 at 0.0653 0.4972 0.1668
Volume 123.7 Å³ per formula unit, formation energy -2816 kJ/mol

Ba3Dy2P4S16
Space group Pbcn (No. 60), 100 atoms in the conventional cell
Cell: a = 19.015 Å, b = 10.225 Å, c = 12.578 Å
Ba ×8 at 0.7272 0.2119 0.6114
Ba ×4 at 0.5000 0.1174 0.2500
Dy ×8 at 0.5740 0.6286 0.3878
P ×8 at 0.8969 0.9948 0.1404
P ×8 at 0.1310 0.4397 0.0471
S ×8 at 0.8309 0.9948 0.5146
S ×8 at 0.5690 0.6809 0.1691
S ×8 at 0.5161 0.3871 0.0999
S ×8 at 0.3508 0.1199 0.1042
S ×8 at 0.1466 0.5687 0.3852
S ×8 at 0.8070 0.2943 0.3872
S ×8 at 0.5313 0.1187 0.9154
S ×8 at 0.6531 0.5666 0.7709
Volume 611.4 Å³ per formula unit, formation energy -3383 kJ/mol

Crystal structure

BaDy2S4
Space group Pnma (No. 62), 28 atoms in the conventional cell
Cell: a = 12.129 Å, b = 4.042 Å, c = 14.446 Å
Ba ×4 at 0.2567 0.2500 0.3398
Dy ×4 at 0.9303 0.2500 0.3908
Dy ×4 at 0.9211 0.2500 0.8971
S ×4 at 0.7081 0.2500 0.8336
S ×4 at 0.6255 0.2500 0.5220
S ×4 at 0.0210 0.2500 0.2171
S ×4 at 0.9196 0.2500 0.5774
Volume 177.1 Å³ per formula unit, formation energy -1680 kJ/mol